Sr3Ru2O7 polymorphs (computed, machine-learned potential, ±7 meV/atom)

a) Ccce, 154.7 Å³ per formula unit, relative energy 0 meV/atom
   Sr: 9 O at 2.46–2.91 Å
   Sr: 12 O at 2.58–2.99 Å
   Ru: 6 O at 1.96–2.02 Å
   O: 2 Ru at 1.96 Å, 4 Sr at 2.48–2.99 Å
   O: 1 Ru at 2.02 Å, 5 Sr at 2.46–2.74 Å
   O: 2 Ru at 2.01 Å, 4 Sr at 2.74 Å
b) I4/mmm, 154.6 Å³ per formula unit, relative energy 6 meV/atom
   Sr: 12 O at 2.75–2.78 Å
   Sr: 9 O at 2.43–2.76 Å
   Ru: 6 O at 1.95–2.00 Å
   O: 2 Ru at 1.95 Å, 4 Sr at 2.65–2.78 Å
   O: 1 Ru at 2.00 Å, 5 Sr at 2.43–2.76 Å
   O: 2 Ru at 2.00 Å, 4 Sr at 2.75 Å

---

Sr4MnRuO8 polymorphs

a) Cmmm, 188.1 Å³ per formula unit, energy above the lowest 2 meV/atom; a = 5.516 Å, b = 12.370 Å, c = 5.515 Å
   Sr (0.500, 0.357, 0.000): 9 O at 2.43–2.77 Å
   Sr (0.000, 0.355, 0.500): 9 O at 2.46–2.76 Å
   Mn (0.000, 0.000, 0.500): 6 O at 1.94–1.97 Å
   Ru (0.000, 0.500, 0.000): 6 O at 1.93–1.99 Å
   O (0.253, 0.000, 0.753): 1 Ru at 1.93 Å, 1 Mn at 1.97 Å, 4 Sr at 2.63–2.65 Å
   O (0.500, 0.161, 0.000): 1 Ru at 1.99 Å, 5 Sr at 2.43–2.77 Å
   O (0.000, 0.157, 0.500): 1 Mn at 1.94 Å, 5 Sr at 2.46–2.76 Å
b) P4/mmm, 183.5 Å³ per formula unit, energy above the lowest 0 meV/atom; a = 3.825 Å, c = 12.543 Å
   Sr (0.500, 0.500, 0.139): 9 O at 2.48–2.71 Å
   Sr (0.000, 0.000, 0.652): 9 O at 2.42–2.71 Å
   Mn (0.000, 0.000, 0.000): 6 O at 1.91–1.94 Å
   Ru (0.500, 0.500, 0.500): 6 O at 1.91–2.04 Å
   O (0.500, 0.000, 0.500): 2 Ru at 1.91 Å, 4 Sr at 2.70 Å
   O (0.000, 0.500, 0.000): 2 Mn at 1.91 Å, 4 Sr at 2.59 Å
   O (0.500, 0.500, 0.337): 1 Ru at 2.04 Å, 5 Sr at 2.48–2.71 Å
   O (0.000, 0.000, 0.845): 1 Mn at 1.94 Å, 5 Sr at 2.42–2.71 Å